Relaxed crystal structure (calculated, ±5 kJ/mol per atom)

TcAuAl2
Space group Fm-3m (No. 225), 16 atoms in the conventional cell
Cell: a = 6.118 Å
Al ×8; neighbours 4 Au at 2.65 Å, 4 Tc at 2.65 Å
Tc ×4; neighbours 8 Al at 2.65 Å, 6 Au at 3.06 Å
Au ×4; neighbours 8 Al at 2.65 Å, 6 Tc at 3.06 Å
Volume 57.2 Å³ per formula unit, formation energy -123 kJ/mol